Relaxed crystal structures (computed, machine-learned potential, ±5 kJ/mol per atom)

Li6V3P8O29
Space group P1 (No. 1), 92 atoms in the conventional cell
Cell: a = 9.602 Å, b = 9.604 Å, c = 13.813 Å, α = 90.11 °, β = 90.39 °, γ = 119.96 °
Li: neighbours 4 O at 1.79–2.26 Å
V: neighbours 6 O at 1.74–2.04 Å
P: neighbours 4 O at 1.46–1.61 Å
O: neighbours 1 to 2 P at 1.46–1.61 Å, 0 to 2 Li at 1.79–2.26 Å, 0 to 1 V at 1.74–2.04 Å
Volume 551.8 Å³ per formula unit, formation energy −11241 kJ/mol

KSrBiZrO6
Space group P4_2/nnm (No. 134), 40 atoms in the conventional cell, origin choice 2
Cell: a = 8.246 Å, c = 8.161 Å
K ×4 at 0.2500 0.2500 0.2500; neighbours 12 O at 2.80–3.12 Å
Sr ×2 at 0.7500 0.2500 0.7500; neighbours 12 O at 2.57–3.02 Å
Sr ×2 at 0.2500 0.7500 0.7500; neighbours 12 O at 2.69–3.26 Å
Zr ×4 at 0.0000 0.5000 0.5000; neighbours 6 O at 2.07 Å
Bi ×4 at 0.5000 0.0000 0.0000; neighbours 6 O at 2.06 Å
O ×16 at 0.2502 0.5090 0.5283; neighbours 1 Bi at 2.07 Å, 1 Zr at 2.08 Å, 2 Sr at 2.69–3.02 Å, 2 K at 2.80–3.12 Å
O ×8 at 0.9708 0.4708 0.7506; neighbours 1 Bi at 2.06 Å, 1 Zr at 2.07 Å, 2 Sr at 2.57–3.26 Å, 2 K at 2.94 Å
Volume 138.7 Å³ per formula unit, formation energy −2399 kJ/mol

NaLaTa2O7
Space group I-4m2 (No. 119), 22 atoms in the conventional cell
Cell: a = 3.879 Å, c = 21.264 Å
Na ×2 at 0.0000 0.0000 0.5000; neighbours 4 O at 2.33 Å
La ×2 at 0.0000 0.5000 0.7500; neighbours 12 O at 2.65–2.74 Å
Ta ×4 at 0.0000 0.5000 0.3557; neighbours 6 O at 1.78–2.25 Å
O ×4 at 0.0000 0.5000 0.4395; neighbours 1 Ta at 1.78 Å, 2 Na at 2.33 Å
O ×4 at 0.0000 0.0000 0.6639; neighbours 2 Ta at 1.98 Å, 2 La at 2.67 Å
O ×4 at 0.5000 0.5000 0.6650; neighbours 2 Ta at 1.99 Å, 2 La at 2.65 Å
O ×2 at 0.5000 0.0000 0.7500; neighbours 2 Ta at 2.25 Å, 4 La at 2.74 Å
Volume 160.0 Å³ per formula unit, formation energy −3393 kJ/mol

MgCd2
Space group P-62m (No. 189), 6 atoms in the conventional cell
Cell: a = 5.433 Å, c = 4.892 Å
Mg ×2 at 0.6667 0.3333 0.0000; neighbours 9 Cd at 3.04–3.14 Å, 3 Mg at 3.14 Å
Cd ×3 at 0.6656 0.0000 0.5000; neighbours 4 Mg at 3.04 Å, 8 Cd at 3.05–3.15 Å
Cd ×1 at 0.0000 0.0000 0.0000; neighbours 6 Cd at 3.05 Å, 6 Mg at 3.14 Å
Volume 62.5 Å³ per formula unit, formation energy −13 kJ/mol

Rb2PtC4N4Br2
Space group P2_1/c (No. 14), 26 atoms in the conventional cell
Cell: a = 7.270 Å, b = 9.065 Å, c = 8.827 Å, β = 106.45 °
Rb ×4 at 0.4971 0.2728 0.3775; neighbours 6 N at 2.97–3.21 Å, 3 Br at 3.58–4.15 Å
Pt ×2 at 0.0000 0.0000 0.5000; neighbours 4 C at 2.00 Å, 2 Br at 2.48 Å
C ×4 at 0.8094 0.0460 0.2926; neighbours 1 N at 1.16 Å, 1 Pt at 2.00 Å
C ×4 at 0.7970 0.4663 0.1098; neighbours 1 N at 1.16 Å, 1 Pt at 2.01 Å
Br ×4 at 0.9081 0.7645 0.9672; neighbours 1 Pt at 2.48 Å, 3 Rb at 3.58–4.15 Å
N ×4 at 0.6923 0.4276 0.6757; neighbours 1 C at 1.16 Å, 3 Rb at 2.97–3.15 Å
N ×4 at 0.6738 0.4468 0.1674; neighbours 1 C at 1.16 Å, 3 Rb at 2.99–3.21 Å
Volume 279.0 Å³ per formula unit, formation energy −331 kJ/mol

Fe17Ti11O42
Space group P1 (No. 1), 70 atoms in the conventional cell
Cell: a = 7.441 Å, b = 9.015 Å, c = 11.500 Å, α = 99.53 °, β = 92.88 °, γ = 108.47 °
Ti: neighbours 6 O at 1.84–2.17 Å
Fe: neighbours 6 O at 1.91–2.21 Å
O: neighbours 2 to 3 Fe at 1.91–2.21 Å, 1 to 2 Ti at 1.84–2.17 Å
Volume 717.2 Å³ per formula unit, formation energy −16063 kJ/mol

* * *

Cs2NaTmCl6
Space group Fm-3m (No. 225), 40 atoms in the conventional cell
Cell: a = 10.582 Å
Cs ×8; neighbours 12 Cl at 3.74 Å
Na ×4; neighbours 6 Cl at 2.71 Å
Tm ×4; neighbours 6 Cl at 2.58 Å
Cl ×24; neighbours 1 Tm at 2.58 Å, 1 Na at 2.71 Å, 4 Cs at 3.74 Å
Volume 296.2 Å³ per formula unit, formation energy -2411 kJ/mol

---

NaAs4IO6
Space group P6/mmm (No. 191), 12 atoms in the conventional cell
Cell: a = 5.244 Å, c = 8.866 Å
Na ×1; neighbours 12 O at 3.03 Å
As ×4; neighbours 3 O at 1.80 Å
I ×1
O ×6; neighbours 2 As at 1.80 Å, 2 Na at 3.03 Å
Volume 211.1 Å³ per formula unit, formation energy -1606 kJ/mol

---

MgTi
Space group P-6m2 (No. 187), 2 atoms in the conventional cell
Cell: a = 2.934 Å, c = 5.167 Å
Mg ×1; neighbours 6 Mg at 2.93 Å, 6 Ti at 3.09 Å
Ti ×1; neighbours 6 Ti at 2.93 Å, 6 Mg at 3.09 Å
Volume 38.5 Å³ per formula unit, formation energy 45 kJ/mol